Crystal structures (computed, ±0.03 eV/atom)

### ZrMo2O8
Space group P-3m1 (No. 164), 11 atoms in the conventional cell
Cell: a = 6.115 Å, c = 4.487 Å
Zr ×1 at 0.0000 0.0000 0.0000
Mo ×2 at 0.6667 0.3333 0.1590
O ×6 at 0.8322 0.6644 0.2485
O ×2 at 0.6667 0.3333 0.7801
Volume 145.3 Å³ per formula unit, formation energy -2.359 eV/atom

### ZrMo2O8
Space group C2/c (No. 15), 44 atoms in the conventional cell
Cell: a = 11.415 Å, b = 7.902 Å, c = 7.434 Å, β = 122.21 °
Zr ×4 at 0.0000 0.9827 0.2500
Mo ×8 at 0.7843 0.2785 0.2426
O ×8 at 0.8700 0.5376 0.8347
O ×8 at 0.1478 0.7966 0.2881
O ×8 at 0.0928 0.8872 0.5785
O ×8 at 0.8470 0.1645 0.0621
Volume 141.8 Å³ per formula unit, formation energy -2.462 eV/atom